# Crystal structures (calculated, machine-learned potential, ±3 kJ/mol per atom)

### K2CuScF6
Space group Fm-3m (No. 225), 40 atoms in the conventional cell
Cell: a = 8.396 Å
K ×8 at 0.2500 0.7500 0.2500; neighbours 12 F at 2.97 Å
Sc ×4 at 0.5000 0.0000 0.5000; neighbours 6 F at 2.00 Å
Cu ×4 at 0.5000 0.0000 0.0000; neighbours 6 F at 2.20 Å
F ×24 at 0.2378 0.5000 0.5000; neighbours 1 Sc at 2.00 Å, 1 Cu at 2.20 Å, 4 K at 2.97 Å
Volume 148.0 Å³ per formula unit, formation energy -3077 kJ/mol

### K2CuYF6
Space group Fm-3m (No. 225), 40 atoms in the conventional cell
Cell: a = 8.686 Å
K ×8 at 0.7500 0.7500 0.2500; neighbours 12 F at 3.07 Å
Y ×4 at 0.5000 0.0000 0.0000; neighbours 6 F at 2.14 Å
Cu ×4 at 0.5000 0.0000 0.5000; neighbours 6 F at 2.20 Å
F ×24 at 0.5000 0.0000 0.7538; neighbours 1 Y at 2.14 Å, 1 Cu at 2.20 Å, 4 K at 3.07 Å
Volume 163.8 Å³ per formula unit, formation energy -3050 kJ/mol

### CuLa2N2F2
Space group I4/mmm (No. 139), 14 atoms in the conventional cell
Cell: a = 4.007 Å, c = 12.903 Å
La ×4 at 0.5000 0.5000 0.8765; neighbours 4 N at 2.56 Å, 4 F at 2.58 Å
Cu ×2 at 0.0000 0.0000 0.0000; neighbours 4 N at 2.00 Å
N ×4 at 0.0000 0.5000 0.0000; neighbours 2 Cu at 2.00 Å, 4 La at 2.56 Å
F ×4 at 0.5000 0.0000 0.7500; neighbours 4 La at 2.58 Å
Volume 103.6 Å³ per formula unit, formation energy -1420 kJ/mol

### Sr4Cu17La13O35F16
Space group Pm (No. 6), 85 atoms in the conventional cell
Cell: a = 4.422 Å, b = 3.844 Å, c = 64.330 Å, β = 90.05 °
Sr: neighbours 2 to 4 F at 2.40–2.96 Å, 8 to 10 O at 2.53–3.38 Å
La: neighbours 4 to 7 O at 2.31–2.88 Å, 2 to 4 F at 2.54–3.20 Å
Cu: neighbours 3 to 6 O at 1.81–2.24 Å, 0 to 2 F at 2.04–2.35 Å
O: neighbours 1 to 2 Cu at 1.81–2.24 Å, 0 to 4 Sr at 2.53–3.38 Å, 0 to 3 La at 2.31–2.88 Å
F: neighbours 2 Cu at 2.04–2.35 Å, 0 to 4 Sr at 2.40–2.96 Å, 0 to 4 La at 2.54–3.20 Å
Volume 1093.4 Å³ per formula unit, formation energy -19697 kJ/mol

### LiCuF3
Space group P2_1/c (No. 14), 20 atoms in the conventional cell
Cell: a = 5.012 Å, b = 5.200 Å, c = 9.011 Å, β = 120.07 °
Li ×4 at 0.2199 0.5434 0.2199; neighbours 6 F at 1.92–2.34 Å
Cu ×2 at 0.0000 0.0000 0.0000; neighbours 4 F at 1.88 Å
Cu ×2 at 0.5000 0.0000 0.5000; neighbours 6 F at 1.89–2.24 Å
F ×4 at 0.1858 0.3396 0.3872; neighbours 2 Cu at 1.88–2.24 Å, 2 Li at 1.92–2.34 Å
F ×4 at 0.8733 0.3239 0.0403; neighbours 2 Cu at 1.90–1.95 Å, 2 Li at 2.03–2.26 Å
F ×4 at 0.5574 0.1197 0.7121; neighbours 1 Cu at 1.89 Å, 2 Li at 1.92–2.00 Å
Volume 50.8 Å³ per formula unit, formation energy -1145 kJ/mol

### LiCu3F7
Space group C2/c (No. 15), 44 atoms in the conventional cell
Cell: a = 11.557 Å, b = 7.260 Å, c = 6.874 Å, β = 119.23 °
Li ×4 at 0.0000 0.5000 0.0000; neighbours 4 F at 2.04–2.30 Å
Cu ×4 at 0.7500 0.2500 0.0000; neighbours 4 F at 1.88–1.92 Å
Cu ×4 at 0.2500 0.7500 0.5000; neighbours 4 F at 1.87–1.92 Å
Cu ×4 at 0.5000 0.5000 0.0000; neighbours 6 F at 1.87–2.27 Å
F ×8 at 0.1800 0.8182 0.6924; neighbours 3 Cu at 1.92–2.27 Å
F ×8 at 0.0868 0.7828 0.9922; neighbours 2 Cu at 1.88 Å, 1 Li at 2.30 Å
F ×8 at 0.1420 0.4587 0.9103; neighbours 1 Cu at 1.87 Å, 1 Li at 2.04 Å
F ×4 at 0.0000 0.8982 0.2500; neighbours 2 Cu at 1.87 Å
Volume 125.8 Å³ per formula unit, formation energy -2176 kJ/mol

### LiCuF3
Space group Pmn2_1 (No. 31), 20 atoms in the conventional cell
Cell: a = 8.411 Å, b = 4.832 Å, c = 5.182 Å
Li ×2 at 0.0000 0.2692 0.9853; neighbours 6 F at 1.91–2.02 Å
Li ×2 at 0.0000 0.7804 0.0558; neighbours 5 F at 1.88–1.94 Å
Cu ×4 at 0.3223 0.7524 0.9925; neighbours 6 F at 1.89–2.32 Å
F ×4 at 0.8394 0.9872 0.8668; neighbours 2 Cu at 1.89–2.32 Å, 2 Li at 1.94–2.01 Å
F ×2 at 0.5000 0.9424 0.8222; neighbours 2 Li at 1.92–2.02 Å, 2 Cu at 1.96 Å
F ×2 at 0.0000 0.4375 0.6513; neighbours 1 Li at 1.91 Å, 2 Cu at 1.94 Å
F ×4 at 0.6602 0.4779 0.6334; neighbours 2 Li at 1.88–1.97 Å, 2 Cu at 1.91–2.29 Å
Volume 52.7 Å³ per formula unit, formation energy -1142 kJ/mol

### Li4Cu3F12
Space group P2_1/c (No. 14), 76 atoms in the conventional cell
Cell: a = 7.846 Å, b = 8.826 Å, c = 12.336 Å, β = 92.86 °
Li ×4 at 0.7158 0.2252 0.6020; neighbours 5 F at 1.82–2.37 Å
Li ×4 at 0.8176 0.9668 0.5475; neighbours 4 F at 1.81–1.91 Å
Li ×4 at 0.8764 0.6794 0.8014; neighbours 6 F at 1.92–2.19 Å
Li ×4 at 0.9810 0.5026 0.6053; neighbours 4 F at 1.80–1.90 Å
Cu ×4 at 0.4977 0.3693 0.8291; neighbours 5 F at 1.85–2.17 Å
Cu ×4 at 0.6680 0.8358 0.9520; neighbours 5 F at 1.79–1.88 Å
Cu ×4 at 0.8578 0.3422 0.8206; neighbours 6 F at 1.85–1.90 Å
F ×4 at 0.5560 0.3704 0.5729; neighbours 1 Cu at 1.79 Å, 1 Li at 1.82 Å
F ×4 at 0.6288 0.7189 0.5957; neighbours 2 Cu at 1.88–1.92 Å
F ×4 at 0.6185 0.0263 0.6078; neighbours 2 Li at 1.84–1.92 Å, 1 Cu at 1.85 Å
F ×4 at 0.6948 0.8413 0.8020; neighbours 2 Cu at 1.87–2.17 Å, 1 Li at 2.02 Å
F ×4 at 0.6923 0.4973 0.7943; neighbours 2 Cu at 1.90–1.96 Å, 1 Li at 2.16 Å
F ×4 at 0.6617 0.2212 0.7890; neighbours 2 Cu at 1.90–1.92 Å, 1 Li at 2.37 Å
F ×4 at 0.8315 0.6880 0.9526; neighbours 2 Li at 1.81–1.92 Å, 1 Cu at 1.83 Å
F ×4 at 0.8307 0.9784 0.9802; neighbours 1 Cu at 1.81 Å, 2 Li at 1.87–1.90 Å
F ×4 at 0.8118 0.3479 0.9672; neighbours 1 Cu at 1.86 Å, 2 Li at 1.91–1.97 Å
F ×4 at 0.9793 0.9927 0.6592; neighbours 2 Li at 1.84–2.04 Å, 1 Cu at 1.85 Å
F ×4 at 0.9824 0.6886 0.6644; neighbours 2 Li at 1.80–1.92 Å, 1 Cu at 1.85 Å
F ×4 at 0.9039 0.3303 0.6717; neighbours 3 Li at 1.84–2.19 Å, 1 Cu at 1.89 Å
Volume 213.3 Å³ per formula unit, formation energy -3993 kJ/mol